# Zr3Co polymorphs (calculated, from a machine-learned potential, ±3 kJ/mol)

1) Cmcm, 78.6 Å³ per formula unit, relative energy 0.0 kJ/mol
   Zr: 3 Co at 2.64–3.30 Å, 12 Zr at 3.25–3.53 Å
   Zr: 3 Co at 2.58–3.13 Å, 11 Zr at 3.07–3.53 Å
   Co: 9 Zr at 2.58–3.30 Å, 2 Co at 3.25 Å
2) Cmcm, 78.2 Å³ per formula unit, relative energy 41.9 kJ/mol
   Zr: 4 Co at 2.60–3.40 Å, 13 Zr at 3.04–4.37 Å
   Zr: 4 Co at 2.93–3.90 Å, 12 Zr at 2.99–4.03 Å
   Co: 12 Zr at 2.60–3.90 Å

* * *

# Zr3Ge polymorphs (±7 meV/atom)

A) P4_2/n, 83.0 Å³ per formula unit, relative energy 0 meV/atom
   Zr: 2 Ge at 2.80–2.85 Å, 13 Zr at 2.98–4.22 Å
   Zr: 4 Ge at 2.78–2.86 Å, 12 Zr at 3.14–4.22 Å
   Zr: 3 Ge at 2.76–2.92 Å, 11 Zr at 3.06–4.10 Å
   Ge: 9 Zr at 2.76–2.92 Å

B) P6_3/mmc, 80.1 Å³ per formula unit, relative energy 214 meV/atom
   Zr: 12 Zr at 2.97–4.28 Å, 4 Ge at 3.02–3.05 Å
   Ge: 12 Zr at 3.02–3.05 Å

* * *

# Zr3N2O3 polymorphs (±5 kJ/mol)

a) Cm, 113.0 Å³ per formula unit, energy above the lowest 0.0 kJ/mol; a = 10.546 Å, b = 4.047 Å, c = 10.590 Å, β = 90.4 °
   Zr: 2 to 4 O at 2.00–2.32 Å, 2 to 4 N at 2.11–2.26 Å
   N: 4 Zr at 2.11–2.26 Å
   O: 3 to 4 Zr at 2.00–2.32 Å
b) Cm, 113.4 Å³ per formula unit, energy above the lowest 28.7 kJ/mol; a = 10.639 Å, b = 4.005 Å, c = 10.645 Å, β = 90.6 °
   Zr: 3 to 4 O at 2.04–2.39 Å, 2 to 3 N at 2.04–2.22 Å
   N: 3 to 4 Zr at 2.04–2.22 Å
   O: 3 to 4 Zr at 2.04–2.39 Å
c) Cmc2_1, 113.5 Å³ per formula unit, energy above the lowest 54.1 kJ/mol; a = 3.961 Å, b = 10.688 Å, c = 10.728 Å
   Zr: 2 to 3 N at 2.04–2.23 Å, 3 to 4 O at 2.04–2.46 Å
   N: 3 to 4 Zr at 2.04–2.23 Å
   O: 3 to 4 Zr at 2.04–2.46 Å